Relaxed crystal structures (calculated, ±0.03 eV/atom)

### Na4CrC6N6O10
Space group P2_1 (No. 4), 54 atoms in the conventional cell
Cell: a = 7.944 Å, b = 11.762 Å, c = 9.521 Å, β = 95.53 °
Na ×2 at 0.7715 0.7560 0.1626; neighbours 3 N at 2.35–2.46 Å, 3 O at 2.40–2.96 Å
Na ×2 at 0.1148 0.6390 0.7684; neighbours 3 N at 2.32–2.66 Å, 4 O at 2.42–3.03 Å
Na ×2 at 0.5972 0.5941 0.5721; neighbours 3 N at 2.30–2.79 Å, 5 O at 2.55–3.03 Å
Na ×2 at 0.1108 0.9272 0.0427; neighbours 3 O at 2.35–2.85 Å, 3 N at 2.36–2.72 Å
Cr ×2 at 0.2504 0.5082 0.2490; neighbours 6 C at 2.04–2.08 Å
C ×2 at 0.0312 0.4104 0.2324; neighbours 1 N at 1.17 Å, 1 Cr at 2.08 Å
C ×2 at 0.5191 0.0902 0.7308; neighbours 1 N at 1.17 Å, 1 Cr at 2.06 Å
C ×2 at 0.6244 0.8627 0.6857; neighbours 1 N at 1.16 Å, 1 Cr at 2.04 Å
C ×2 at 0.1336 0.6606 0.1884; neighbours 1 N at 1.17 Å, 1 Cr at 2.08 Å
C ×2 at 0.2397 0.5493 0.4577; neighbours 1 N at 1.16 Å, 1 Cr at 2.05 Å
C ×2 at 0.7511 0.9739 0.9656; neighbours 1 N at 1.17 Å, 1 Cr at 2.08 Å
N ×2 at 0.9241 0.3435 0.2065; neighbours 1 C at 1.17 Å, 2 Na at 2.44–2.56 Å
N ×2 at 0.3900 0.1363 0.7046; neighbours 1 C at 1.17 Å, 2 Na at 2.35–2.69 Å
N ×2 at 0.5612 0.7799 0.6394; neighbours 1 C at 1.16 Å, 1 Na at 2.30 Å
N ×2 at 0.0785 0.7485 0.1505; neighbours 1 C at 1.17 Å, 2 Na at 2.36–2.45 Å
N ×2 at 0.2473 0.5756 0.5760; neighbours 1 C at 1.16 Å, 2 Na at 2.32–2.79 Å
N ×2 at 0.7803 0.9552 0.0860; neighbours 1 C at 1.17 Å, 3 Na at 2.46–2.72 Å
O ×2 at 0.8307 0.5654 0.7718; neighbours 1 O at 1.38 Å, 3 Na at 2.41–2.55 Å
O ×2 at 0.4586 0.8981 0.3253; neighbours 1 O at 1.27 Å, 1 Na at 2.56 Å
O ×2 at 0.7396 0.3958 0.5354; neighbours 1 O at 1.27 Å, 1 Na at 2.63 Å
O ×2 at 0.2316 0.1062 0.0083; neighbours 1 O at 1.32 Å, 2 Na at 2.35–2.40 Å
O ×2 at 0.3441 0.8422 0.3792; neighbours 2 O at 1.27 Å, 1 Na at 3.03 Å
O ×2 at 0.7716 0.6451 0.8619; neighbours 2 O at 1.32–1.38 Å, 3 Na at 2.85–3.03 Å
O ×2 at 0.9234 0.7275 0.4996; neighbours 1 O at 1.20 Å, 1 Na at 3.03 Å
O ×2 at 0.4452 0.7917 0.9915; neighbours 1 O at 1.20 Å, 1 Na at 2.96 Å
O ×2 at 0.8911 0.8112 0.4294; neighbours 1 O at 1.20 Å, 1 Na at 2.70 Å
O ×2 at 0.4037 0.7062 0.9278; neighbours 1 O at 1.20 Å, 1 Na at 2.74 Å
Volume 442.7 Å³ per formula unit, formation energy -0.109 eV/atom

---

### CrC7N2O5
Space group P2_1/c (No. 14), 60 atoms in the conventional cell
Cell: a = 12.831 Å, b = 6.203 Å, c = 11.407 Å, β = 98.93 °
Cr ×4 at 0.7135 0.5498 0.9078; neighbours 6 C at 1.89–1.92 Å
C ×4 at 0.2880 0.7122 0.0054; neighbours 1 O at 1.14 Å, 1 Cr at 1.90 Å
C ×4 at 0.1837 0.5664 0.1761; neighbours 1 N at 1.19 Å, 1 Cr at 1.89 Å
C ×4 at 0.7157 0.8091 0.8184; neighbours 1 O at 1.14 Å, 1 Cr at 1.91 Å
C ×4 at 0.8218 0.8380 0.5270; neighbours 1 O at 1.14 Å, 1 Cr at 1.92 Å
C ×4 at 0.6047 0.0623 0.2905; neighbours 1 O at 1.14 Å, 1 Cr at 1.91 Å
C ×4 at 0.9416 0.1866 0.1936; neighbours 2 N at 1.16–1.30 Å
C ×4 at 0.6090 0.8293 0.4918; neighbours 1 O at 1.14 Å, 1 Cr at 1.92 Å
N ×4 at 0.8798 0.3587 0.7699; neighbours 2 C at 1.19–1.30 Å
N ×4 at 0.0035 0.7705 0.8752; neighbours 1 C at 1.16 Å
O ×4 at 0.2829 0.0367 0.2363; neighbours 1 C at 1.14 Å
O ×4 at 0.8841 0.7292 0.0999; neighbours 1 C at 1.14 Å
O ×4 at 0.4530 0.2587 0.9575; neighbours 1 C at 1.14 Å
O ×4 at 0.5400 0.3692 0.7206; neighbours 1 C at 1.14 Å
O ×4 at 0.2885 0.6289 0.4548; neighbours 1 C at 1.14 Å
Volume 224.2 Å³ per formula unit, formation energy -0.389 eV/atom